Crystal structures (computed, from a machine-learned potential, ±1.2 kcal/mol per atom)

### MgCe2S4
Space group I-42d (No. 122), 28 atoms in the conventional cell
Cell: a = 8.284 Å, c = 8.821 Å
Ce ×8 at 0.6280 0.7500 0.6250; neighbours 8 S at 2.78–3.14 Å
Mg ×4 at 0.0000 0.0000 0.5000; neighbours 4 S at 2.62 Å
S ×16 at 0.5695 0.6978 0.3066; neighbours 1 Mg at 2.62 Å, 4 Ce at 2.78–3.14 Å
Volume 151.3 Å³ per formula unit, formation energy -349 kcal/mol

### MgCe2S4
Space group Fd-3m (No. 227), 56 atoms in the conventional cell, origin choice 2
Cell: a = 11.454 Å
Ce ×16 at 0.7500 0.0000 0.2500; neighbours 6 S at 2.84 Å
Mg ×8 at 0.8750 0.8750 0.8750; neighbours 4 S at 2.51 Å
S ×32 at 0.7517 0.7517 0.2517; neighbours 1 Mg at 2.51 Å, 3 Ce at 2.84 Å
Volume 187.8 Å³ per formula unit, formation energy -342 kcal/mol

### Mg6CeSb
Space group Amm2 (No. 38), 16 atoms in the conventional cell
Cell: a = 4.921 Å, b = 6.486 Å, c = 12.410 Å
Ce ×2 at 0.5000 0.0000 0.6913; neighbours 2 Sb at 3.27 Å, 14 Mg at 3.28–4.28 Å, 2 Ce at 4.92 Å
Mg ×4 at 0.5000 0.7280 0.9293; neighbours 6 Mg at 2.96–3.30 Å, 2 Sb at 3.13 Å, 2 Ce at 3.44–3.57 Å
Mg ×2 at 0.5000 0.5000 0.6494; neighbours 8 Mg at 3.08–3.25 Å, 2 Ce at 3.28 Å
Mg ×4 at 0.0000 0.2473 0.5678; neighbours 7 Mg at 3.00–3.30 Å, 1 Sb at 3.01 Å, 2 Ce at 3.31 Å
Mg ×2 at 0.0000 0.5000 0.7982; neighbours 8 Mg at 3.08–3.30 Å, 2 Sb at 3.35 Å, 4 Ce at 4.28 Å
Sb ×2 at 0.0000 0.0000 0.8645; neighbours 8 Mg at 3.01–3.35 Å, 2 Ce at 3.27 Å
Volume 198.0 Å³ per formula unit, formation energy -30 kcal/mol

### Mg23Ce6Sb
Space group Fm-3m (No. 225), 120 atoms in the conventional cell
Cell: a = 14.529 Å
Ce ×24 at 0.0000 0.5000 0.2853; neighbours 1 Sb at 3.12 Å, 13 Mg at 3.45–4.14 Å, 4 Ce at 4.41 Å
Mg ×32 at 0.6691 0.6691 0.8309; neighbours 9 Mg at 2.97–3.33 Å, 3 Ce at 3.54 Å
Mg ×32 at 0.3772 0.8772 0.1228; neighbours 7 Mg at 3.09–3.17 Å, 3 Ce at 3.45 Å
Mg ×24 at 0.7500 0.7500 0.0000; neighbours 8 Mg at 2.97–3.16 Å, 4 Ce at 3.67 Å
Mg ×4 at 0.0000 0.5000 0.0000; neighbours 8 Mg at 3.09 Å, 6 Ce at 4.14 Å
Sb ×4 at 0.0000 0.5000 0.5000; neighbours 6 Ce at 3.12 Å
Volume 766.7 Å³ per formula unit, formation energy -134 kcal/mol